# RbNiN polymorphs (computed, from a machine-learned potential, ±0.5 kcal/mol)

A) Pnma, 58.1 Å³ per formula unit, relative energy 0.0 kcal/mol
   Rb: 4 N at 2.98–3.19 Å
   Ni: 3 N at 1.82–2.02 Å, 2 Ni at 2.32 Å
   N: 3 Ni at 1.82–2.02 Å, 4 Rb at 2.98–3.19 Å
B) P-6m2, 80.0 Å³ per formula unit, relative energy 4.8 kcal/mol
   Rb: 3 N at 2.99 Å
   Ni: 2 N at 1.72 Å
   N: 2 Ni at 1.72 Å, 3 Rb at 2.99 Å

* * *

# Crystal structures (±0.03 eV/atom)

### Rb3NiO2
Space group P4_2/mnm (No. 136), 12 atoms in the conventional cell
Cell: a = 6.277 Å, c = 7.202 Å
Rb ×4 at 0.5000 0.0000 0.2500; neighbours 4 O at 2.89 Å
Rb ×2 at 0.5000 0.5000 0.5000; neighbours 2 O at 2.67 Å
Ni ×2 at 0.0000 0.0000 0.5000; neighbours 2 O at 1.77 Å
O ×4 at 0.1995 0.1995 0.5000; neighbours 1 Ni at 1.77 Å, 5 Rb at 2.67–2.89 Å
Volume 141.9 Å³ per formula unit, formation energy -1.165 eV/atom

### RbMgF3
Space group P6_3/mmc (No. 194), 30 atoms in the conventional cell
Cell: a = 6.793 Å, c = 14.069 Å
Rb ×4 at 0.6667 0.3333 0.6398; neighbours 6 F at 2.47–2.93 Å
Rb ×2 at 0.0000 0.0000 0.7500; neighbours 12 F at 2.81–3.44 Å
Mg ×4 at 0.6667 0.3333 0.1592; neighbours 3 F at 1.92 Å
Mg ×2 at 0.0000 0.0000 0.0000; neighbours 6 F at 1.98 Å
F ×6 at 0.4557 0.9113 0.7500; neighbours 2 Mg at 1.92 Å, 4 Rb at 2.93–3.44 Å
F ×12 at 0.8657 0.1343 0.5850; neighbours 1 Mg at 1.98 Å, 2 Rb at 2.47–2.81 Å
Volume 93.7 Å³ per formula unit, formation energy -2.933 eV/atom

### MgVMoO5
Space group Cm (No. 8), 16 atoms in the conventional cell
Cell: a = 9.745 Å, b = 3.887 Å, c = 6.238 Å, β = 129.26 °
Mg ×2 at 0.6397 0.5000 0.5749; neighbours 6 O at 1.95–2.47 Å
V ×2 at 0.5128 0.0000 0.8002; neighbours 6 O at 1.85–2.36 Å
Mo ×2 at 0.3299 0.0000 0.1877; neighbours 6 O at 1.81–2.02 Å
O ×2 at 0.2863 0.0000 0.4617; neighbours 1 V at 1.85 Å, 1 Mg at 1.95 Å, 1 Mo at 2.01 Å
O ×2 at 0.5715 0.5000 0.8532; neighbours 2 V at 1.99 Å, 1 Mo at 2.01 Å, 1 Mg at 2.22 Å
O ×2 at 0.9037 0.5000 0.9841; neighbours 1 Mo at 1.81 Å, 1 V at 2.00 Å, 1 Mg at 2.20 Å
O ×2 at 0.5799 0.0000 0.5510; neighbours 2 Mg at 2.01 Å, 1 Mo at 2.02 Å, 1 V at 2.03 Å
O ×2 at 0.3174 0.5000 0.1872; neighbours 2 Mo at 1.95 Å, 1 V at 2.36 Å, 1 Mg at 2.47 Å
Volume 91.5 Å³ per formula unit, formation energy -2.352 eV/atom

* * *

# Average voltages against Li, lowest structures at 0 K (±0.14 V)

- Rb2NiF6: step Rb2NiF6 to Rb2LiNiF6, Li per unit of it 0 to 1, voltage against Li metal 5.35 V

* * *

# RbMg6Ni polymorphs (±5 kJ/mol)

A) C2, 204.1 Å³ per formula unit, energy above the lowest 51.7 kJ/mol; a = 7.428 Å, b = 17.653 Å, c = 3.114 Å, β = 90.2 °
   Rb (0.000, 0.225, 0.000): 2 Rb at 3.11 Å, 12 Mg at 3.54–4.19 Å
   Mg (0.191, 0.045, 0.496): 1 Ni at 2.55 Å, 7 Mg at 2.84–3.11 Å, 2 Rb at 3.80 Å
   Mg (0.500, 0.285, 0.500): 8 Mg at 3.11–3.38 Å, 4 Rb at 4.16 Å
   Mg (0.776, 0.402, 0.999): 2 Ni at 2.68 Å, 7 Mg at 3.04–3.32 Å, 1 Rb at 3.54 Å
   Mg (0.500, 0.115, 0.000): 2 Ni at 2.83 Å, 8 Mg at 3.03–3.38 Å, 2 Rb at 4.19 Å
   Ni (0.000, 0.482, 0.500): 8 Mg at 2.55–2.83 Å
B) P4/mmm, 196.5 Å³ per formula unit, energy above the lowest 0.0 kJ/mol; a = 7.909 Å, c = 3.142 Å
   Rb (0.000, 0.000, 0.500): 2 Rb at 3.14 Å, 12 Mg at 3.81–3.95 Å
   Mg (0.000, 0.500, 0.500): 10 Mg at 3.14–3.28 Å, 2 Rb at 3.95 Å
   Mg (0.689, 0.689, 0.000): 2 Ni at 2.64 Å, 8 Mg at 3.00–3.28 Å, 2 Rb at 3.81 Å
   Ni (0.500, 0.500, 0.500): 8 Mg at 2.64 Å

* * *

# Crystal structures (±0.05 eV per atom)

### RbNiN
Space group P-6m2 (No. 187), 3 atoms in the conventional cell
Cell: a = 5.187 Å, c = 3.436 Å
Rb ×1 at 0.6667 0.3333 0.0000; neighbours 3 N at 2.99 Å
Ni ×1 at 0.3333 0.6667 0.5000; neighbours 2 N at 1.72 Å
N ×1 at 0.3333 0.6667 0.0000; neighbours 2 Ni at 1.72 Å, 3 Rb at 2.99 Å
Volume 80.0 Å³ per formula unit, formation energy 0.51 eV per formula unit

### GdYScSbO7
Space group Imma (No. 74), 44 atoms in the conventional cell
Cell: a = 7.269 Å, b = 7.373 Å, c = 10.307 Å
Gd ×4 at 0.0000 0.5000 0.0000; neighbours 8 O at 2.29–2.55 Å
Y ×4 at 0.7500 0.2500 0.2500; neighbours 8 O at 2.19–2.60 Å
Sc ×4 at 0.2500 0.7500 0.2500; neighbours 6 O at 2.08–2.11 Å
Sb ×4 at 0.0000 0.5000 0.5000; neighbours 6 O at 1.96–1.98 Å
O ×4 at 0.5000 0.7500 0.6320; neighbours 2 Y at 2.19 Å, 2 Gd at 2.29 Å
O ×4 at 0.0000 0.7500 0.5702; neighbours 2 Sb at 1.98 Å, 2 Y at 2.60 Å
O ×4 at 0.5000 0.2500 0.6513; neighbours 2 Sc at 2.08 Å, 2 Gd at 2.41 Å
O ×16 at 0.3008 0.4712 0.8741; neighbours 1 Sb at 1.96 Å, 1 Sc at 2.11 Å, 1 Y at 2.45 Å, 1 Gd at 2.55 Å
Volume 138.1 Å³ per formula unit, formation energy -36.55 eV per formula unit

* * *

# Crystal structures (±0.03 eV/atom)

### Rb2NiF4
Space group I4/mmm (No. 139), 14 atoms in the conventional cell
Cell: a = 4.058 Å, c = 13.600 Å
Rb ×4 at 0.0000 0.0000 0.6471; neighbours 9 F at 2.80–2.87 Å
Ni ×2 at 0.5000 0.5000 0.5000; neighbours 6 F at 1.99–2.03 Å
F ×4 at 0.5000 0.0000 0.0000; neighbours 2 Ni at 2.03 Å, 4 Rb at 2.85 Å
F ×4 at 0.0000 0.0000 0.8533; neighbours 1 Ni at 1.99 Å, 5 Rb at 2.80–2.87 Å
Volume 112.0 Å³ per formula unit, formation energy -2.734 eV/atom
Same arrangement of atoms: Ba2HfO4, Cs2CaBr4, K2CoF4, Sr2CoO4

### Rb3NiF7
Space group P4/mbm (No. 127), 22 atoms in the conventional cell
Cell: a = 7.865 Å, c = 5.794 Å
Rb ×4 at 0.1888 0.6888 0.5000; neighbours 10 F at 2.76–2.93 Å
Rb ×2 at 0.5000 0.5000 0.0000; neighbours 14 F at 2.90–3.42 Å
Ni ×2 at 0.0000 0.5000 0.0000; neighbours 6 F at 1.77 Å
F ×8 at 0.3884 0.8884 0.7816; neighbours 1 Ni at 1.77 Å, 5 Rb at 2.76–3.42 Å
F ×2 at 0.0000 0.0000 0.5000; neighbours 6 Rb at 2.86–2.90 Å
F ×4 at 0.8408 0.3408 0.0000; neighbours 1 Ni at 1.77 Å, 4 Rb at 2.92–2.96 Å
Volume 179.2 Å³ per formula unit, formation energy -2.438 eV/atom
Same arrangement of atoms: Rb3TiF7, Cs3MnF7, Rb3SiF7, Cs3CrF7

* * *

# Solid-state reactions, energies at 0 K

Rb2O + CaBr2 → 2 RbBr + CaO   -100 ± 2 kcal/mol
4 ScI3 + 3 HfSe2 → 2 Sc2Se3 + 3 HfI4   -12 ± 17 kcal/mol
Ag2Se + CaTe → Ag2Te + CaSe   -17 ± 3 kcal/mol
Ga2S3 + 2 ScN → 2 GaN + Sc2S3   -21 ± 7 kcal/mol
Na2S + BeBr2 → 2 NaBr + BeS   -58 ± 3 kcal/mol
3 CdCl2 + Y2Te3 → 3 CdTe + 2 YCl3   -83 ± 10 kcal/mol
3 CsBr + NdI3 → 3 CsI + NdBr3   -22 ± 1.7 kcal/mol
2 Rb2Te + ZrO2 → 2 Rb2O + ZrTe2   199 ± 6 kcal/mol

* * *

Rb2O + CaI2 → 2 RbI + CaO   -4.57 ± 0.1 eV
2 GaCl3 + Lu2S3 → Ga2S3 + 2 LuCl3   -1.58 ± 0.3 eV
2 BaSe + ZrCl4 → 2 BaCl2 + ZrSe2   -2.67 ± 0.3 eV
2 LiBr + CdI2 → 2 LiI + CdBr2   0.47 ± 0.05 eV

* * *

3 Rb2O + Y2Se3 → 3 Rb2Se + Y2O3   -977 ± 40 kJ/mol
2 MgCl2 + HfF4 → 2 MgF2 + HfCl4   -30 ± 8 kJ/mol
3 Na2Te + 2 AlCl3 → 6 NaCl + Al2Te3   -364 ± 50 kJ/mol

* * *

# Crystal structure (±3 kJ/mol per atom)

RbO2
Space group P4/mmm (No. 123), 3 atoms in the conventional cell
Cell: a = 4.084 Å, c = 6.712 Å
Rb ×1 at 0.0000 0.0000 0.5000; neighbours 6 O at 2.89–3.36 Å
O ×1 at 0.0000 0.0000 0.0000; neighbours 2 Rb at 3.36 Å
O ×1 at 0.5000 0.5000 0.5000; neighbours 4 Rb at 2.89 Å
Volume 112.0 Å³ per formula unit, formation energy 129 kJ/mol